Crystal structures (computed, from a machine-learned potential, ±5 kJ/mol per atom)

LiGd2Ru
Space group Fm-3m (No. 225), 16 atoms in the conventional cell
Cell: a = 6.973 Å
Li ×4 at 0.0000 0.5000 0.5000; neighbours 8 Gd at 3.02 Å
Gd ×8 at 0.7500 0.2500 0.2500; neighbours 4 Ru at 3.02 Å, 4 Li at 3.02 Å, 6 Gd at 3.49 Å
Ru ×4 at 0.0000 0.5000 0.0000; neighbours 8 Gd at 3.02 Å
Volume 84.8 Å³ per formula unit, formation energy −66 kJ/mol
Same arrangement of atoms: Tm2ZnIn, Eu2ZnGa, Tm2IrZn, Sc2NiCu

Mg4Ti5Te3O18
Space group Cc (No. 9), 120 atoms in the conventional cell
Cell: a = 14.699 Å, b = 9.446 Å, c = 11.049 Å, β = 99.99 °
Mg ×4 at 0.7546 0.1377 0.6197; neighbours 5 O at 2.02–2.14 Å
Mg ×4 at 0.4767 0.8411 0.4517; neighbours 5 O at 1.93–2.13 Å
Mg ×4 at 0.2057 0.1480 0.8949; neighbours 5 O at 1.97–2.23 Å
Mg ×4 at 0.5343 0.8384 0.0313; neighbours 5 O at 1.97–2.17 Å
Ti ×4 at 0.3619 0.6479 0.1850; neighbours 5 O at 1.74–2.07 Å
Ti ×4 at 0.6729 0.7781 0.5771; neighbours 6 O at 1.84–2.21 Å
Ti ×4 at 0.3261 0.8171 0.9353; neighbours 6 O at 1.80–2.16 Å
Ti ×4 at 0.4975 0.3493 0.2508; neighbours 6 O at 1.91–2.12 Å
Ti ×4 at 0.6379 0.3327 0.8012; neighbours 5 O at 1.80–2.09 Å
Te ×4 at 0.3815 0.0604 0.1635; neighbours 4 O at 1.84–2.25 Å
Te ×4 at 0.9857 0.9857 0.4828; neighbours 2 O at 1.98–2.06 Å
Te ×4 at 0.6213 0.9547 0.8389; neighbours 2 O at 1.90–2.01 Å
O ×4 at 0.2769 0.1476 0.0807; neighbours 1 Te at 1.84 Å, 2 Mg at 2.11–2.14 Å
O ×4 at 0.4295 0.6915 0.0497; neighbours 2 Ti at 1.98–2.16 Å, 1 Te at 2.06 Å, 1 Mg at 2.11 Å
O ×4 at 0.3968 0.7769 0.8138; neighbours 2 Ti at 1.87–2.11 Å, 1 Te at 2.25 Å
O ×4 at 0.0545 0.9691 0.7522; neighbours 2 Ti at 1.80–1.91 Å
O ×4 at 0.5807 0.6926 0.4463; neighbours 2 Ti at 1.95–1.97 Å, 1 Mg at 2.08 Å
O ×4 at 0.8892 0.0508 0.6665; neighbours 2 Ti at 1.94 Å, 1 Mg at 2.12 Å
O ×4 at 0.4152 0.0264 0.5115; neighbours 1 Te at 2.01 Å, 1 Ti at 2.06 Å, 2 Mg at 2.13–2.15 Å
O ×4 at 0.4633 0.2027 0.1211; neighbours 1 Te at 1.92 Å, 1 Mg at 1.96 Å, 1 Ti at 1.99 Å
O ×4 at 0.5682 0.6570 0.9273; neighbours 1 Te at 1.98 Å, 1 Ti at 2.05 Å, 2 Mg at 2.11–2.17 Å
O ×4 at 0.7406 0.9276 0.6595; neighbours 2 Ti at 1.87–1.89 Å, 1 Mg at 2.05 Å
O ×4 at 0.3985 0.7435 0.3187; neighbours 1 Ti at 1.74 Å, 1 Mg at 1.93 Å
O ×4 at 0.2440 0.0455 0.3482; neighbours 2 Ti at 1.91–1.93 Å, 1 Mg at 2.01 Å
O ×4 at 0.2881 0.8201 0.1037; neighbours 3 Ti at 1.91–2.07 Å
O ×4 at 0.6301 0.7841 0.1709; neighbours 1 Ti at 1.80 Å, 2 Mg at 1.97–2.14 Å
O ×4 at 0.5912 0.9601 0.4935; neighbours 1 Te at 2.01 Å, 2 Mg at 2.01–2.15 Å, 1 Ti at 2.21 Å
O ×4 at 0.7307 0.8046 0.4070; neighbours 3 Ti at 1.80–2.21 Å
O ×4 at 0.6279 0.7132 0.7121; neighbours 2 Ti at 1.84–2.12 Å, 1 Mg at 2.23 Å
O ×4 at 0.7187 0.8506 0.9354; neighbours 1 Te at 1.90 Å, 2 Mg at 1.97–2.02 Å
Volume 377.7 Å³ per formula unit, formation energy −7288 kJ/mol